## Crystal structures (calculated, from a machine-learned potential, ±6 kJ/mol per atom)

### Ac2IrAu
Space group Fm-3m (No. 225), 16 atoms in the conventional cell
Cell: a = 7.510 Å
Ac ×8 at 0.2500 0.2500 0.7500; neighbours 4 Au at 3.25 Å, 4 Ir at 3.25 Å, 18 Ac at 3.76–5.31 Å
Ir ×4 at 0.0000 0.0000 0.5000; neighbours 8 Ac at 3.25 Å
Au ×4 at 0.5000 0.0000 0.5000; neighbours 8 Ac at 3.25 Å
Volume 105.9 Å³ per formula unit, formation energy -206 kJ/mol

### NaAcAu2
Space group Fm-3m (No. 225), 16 atoms in the conventional cell
Cell: a = 7.382 Å
Na ×4 at 0.0000 0.0000 0.5000; neighbours 8 Au at 3.20 Å, 6 Ac at 3.69 Å
Ac ×4 at 0.0000 0.0000 0.0000; neighbours 8 Au at 3.20 Å, 6 Na at 3.69 Å, 12 Ac at 5.22 Å
Au ×8 at 0.2500 0.7500 0.7500; neighbours 4 Na at 3.20 Å, 4 Ac at 3.20 Å
Volume 100.6 Å³ per formula unit, formation energy -186 kJ/mol